Crystal structures (computed, from a machine-learned potential, ±5 kJ/mol per atom)

### Ba3Cr2O8
Space group P1 (No. 1), 26 atoms in the conventional cell
Cell: a = 5.708 Å, b = 5.710 Å, c = 14.579 Å, α = 101.14 °, β = 90.15 °, γ = 119.92 °
Ba ×1 at 0.0226 0.0300 0.0000
Ba ×1 at 0.5282 0.0257 0.5000
Ba ×1 at 0.4007 0.7983 0.1914
Ba ×1 at 0.8998 0.7975 0.6914
Ba ×1 at 0.1067 0.2094 0.3086
Ba ×1 at 0.6056 0.2087 0.8085
Cr ×1 at 0.7981 0.5953 0.3898
Cr ×1 at 0.7056 0.4085 0.1102
Cr ×1 at 0.2984 0.5947 0.8898
Cr ×1 at 0.2045 0.4086 0.6102
O ×1 at 0.3051 0.6317 0.0074
O ×1 at 0.7939 0.6383 0.5073
O ×1 at 0.1257 0.2922 0.4926
O ×1 at 0.6353 0.2848 0.9927
O ×1 at 0.3867 0.2792 0.6515
O ×1 at 0.8884 0.2818 0.1532
O ×1 at 0.8986 0.2831 0.6552
O ×1 at 0.3984 0.2831 0.1542
O ×1 at 0.3838 0.7598 0.6495
O ×1 at 0.8828 0.7597 0.1487
O ×1 at 0.6101 0.7351 0.8500
O ×1 at 0.1107 0.7349 0.3511
O ×1 at 0.1276 0.7359 0.8490
O ×1 at 0.6278 0.7353 0.3473
O ×1 at 0.1266 0.2441 0.8448
O ×1 at 0.6284 0.2445 0.3454
Volume 200.7 Å³ per formula unit, formation energy -3367 kJ/mol

### Cr3N2
Space group Amm2 (No. 38), 10 atoms in the conventional cell
Cell: a = 2.850 Å, b = 6.699 Å, c = 4.970 Å
Cr ×2 at 0.0000 0.0000 0.2387
Cr ×4 at 0.5000 0.3247 0.3315
N ×4 at 0.0000 0.7910 0.5491
Volume 47.4 Å³ per formula unit, formation energy -111 kJ/mol